Crystal structures (computed, ±3 kJ/mol per atom)

SeCl4
Space group P-43n (No. 218), 160 atoms in the conventional cell
Cell: a = 16.224 Å
Se ×24 at 0.5924 0.0989 0.1691
Se ×8 at 0.5888 0.4112 0.4112
Cl ×24 at 0.5356 0.5997 0.0981
Cl ×24 at 0.7755 0.6871 0.4027
Cl ×24 at 0.7779 0.0836 0.9196
Cl ×24 at 0.6627 0.5763 0.9167
Cl ×8 at 0.0831 0.9169 0.0831
Cl ×24 at 0.8190 0.5785 0.7692
Volume 133.5 Å³ per formula unit, formation energy -192 kJ/mol

SeCl
Space group P2_1/c (No. 14), 16 atoms in the conventional cell
Cell: a = 7.022 Å, b = 13.801 Å, c = 4.742 Å, β = 96.27 °
Se ×4 at 0.9056 0.1425 0.5752
Se ×4 at 0.7030 0.4508 0.7973
Cl ×4 at 0.1654 0.3539 0.8502
Cl ×4 at 0.4459 0.8486 0.0135
Volume 57.1 Å³ per formula unit, formation energy -48 kJ/mol

SeCl4
Space group C2/c (No. 15), 80 atoms in the conventional cell
Cell: a = 16.199 Å, b = 9.781 Å, c = 14.652 Å, β = 117.05 °
Se ×8 at 0.1409 0.0237 0.3187
Se ×8 at 0.5021 0.2317 0.3905
Cl ×8 at 0.2419 0.0194 0.4802
Cl ×8 at 0.2398 0.0103 0.2567
Cl ×8 at 0.1295 0.2476 0.3099
Cl ×8 at 0.6335 0.2445 0.3166
Cl ×8 at 0.0007 0.0118 0.3764
Cl ×8 at 0.5010 0.0094 0.3765
Cl ×8 at 0.3920 0.2441 0.4350
Cl ×8 at 0.1156 0.7431 0.5433
Volume 129.2 Å³ per formula unit, formation energy -194 kJ/mol

Tl5Se2Cl
Space group P4/ncc (No. 130), 32 atoms in the conventional cell, origin choice 2
Cell: a = 8.486 Å, c = 12.632 Å
Tl ×16 at 0.1173 0.9131 0.6019
Tl ×4 at 0.2500 0.2500 0.7975
Se ×8 at 0.4075 0.5925 0.2500
Cl ×4 at 0.2500 0.2500 0.5502
Volume 227.4 Å³ per formula unit, formation energy -391 kJ/mol

Si3Cl8
Space group F-43c (No. 219), 176 atoms in the conventional cell
Cell: a = 16.935 Å
Si ×8 at 0.0000 0.5000 0.5000
Si ×32 at 0.1705 0.8295 0.1705
Si ×8 at 0.2500 0.7500 0.2500
Cl ×32 at 0.4314 0.5686 0.9314
Cl ×96 at 0.0753 0.8673 0.2324
Volume 303.6 Å³ per formula unit, formation energy -1398 kJ/mol

WSiCl2
Space group P1 (No. 1), 4 atoms in the conventional cell
Cell: a = 3.141 Å, b = 3.608 Å, c = 7.021 Å, α = 81.66 °, β = 85.03 °, γ = 87.38 °
Si ×1 at 0.8105 0.8481 0.0658
W ×1 at 0.2800 0.3057 0.1720
Cl ×1 at 0.1777 0.6194 0.8204
Cl ×1 at 0.7318 0.2268 0.4418
Volume 78.4 Å³ per formula unit, formation energy -97 kJ/mol